Reaction energies between solids at 0 K (calculated)

6 CsCl + Nd2Te3 -> 3 Cs2Te + 2 NdCl3
Formation energies (kJ/mol): CsCl -443.9; Nd2Te3 -831.3; Cs2Te -354.6; NdCl3 -1037.6.
ΔE = 3×(-354.6) + 2×(-1037.6) − 6×(-443.9) − 1×(-831.3) ≈ 356 ± 50 kJ/mol

3 RbF + GaCl3 -> 3 RbCl + GaF3
Formation energies (kJ/mol): RbF -557.6; GaCl3 -522.1; RbCl -436.0; GaF3 -1135.1.
ΔE = 3×(-436.0) + 1×(-1135.1) − 3×(-557.6) − 1×(-522.1) ≈ -248 ± 7 kJ/mol

2 Y2S3 + 3 HfCl4 -> 4 YCl3 + 3 HfS2
Formation energies (kJ/mol): Y2S3 -1175.5; HfCl4 -1003.1; YCl3 -1017.9; HfS2 -515.1.
ΔE = 4×(-1017.9) + 3×(-515.1) − 2×(-1175.5) − 3×(-1003.1) ≈ -257 ± 60 kJ/mol

3 MgS + 2 GdN -> Mg3N2 + Gd2S3
Formation energies (kJ/mol): MgS -337; GdN -337; Mg3N2 -438; Gd2S3 -1155.
ΔE = 1×(-438) + 1×(-1155) − 3×(-337) − 2×(-337) = 92 ± 30 kJ/mol